Relaxed crystal structures (calculated, from a machine-learned potential, ±0.05 eV per atom)

DyRhIn
Space group P-62m (No. 189), 9 atoms in the conventional cell
Cell: a = 7.405 Å, c = 3.883 Å
Dy ×3 at 0.0000 0.5922 0.0000; neighbours 5 Rh at 2.97–3.02 Å, 6 In at 3.16–3.28 Å, 6 Dy at 3.88 Å
In ×3 at 0.0000 0.2558 0.5000; neighbours 4 Rh at 2.71–2.80 Å, 6 Dy at 3.16–3.28 Å, 2 In at 3.28 Å
Rh ×1 at 0.0000 0.0000 0.0000; neighbours 6 In at 2.71 Å, 3 Dy at 3.02 Å
Rh ×2 at 0.6667 0.3333 0.5000; neighbours 3 In at 2.80 Å, 6 Dy at 2.97 Å
Volume 61.5 Å³ per formula unit, formation energy -2.49 eV per formula unit
Same arrangement of atoms: CoNiAs, MgDyAu, NbFeGe, HfRuGe

Dy3InS6
Space group Pnnm (No. 58), 40 atoms in the conventional cell
Cell: a = 13.365 Å, b = 16.340 Å, c = 3.823 Å
Dy ×4 at 0.5401 0.7766 0.0000; neighbours 8 S at 2.77–2.89 Å
Dy ×4 at 0.7522 0.6070 0.0000; neighbours 8 S at 2.74–3.09 Å
Dy ×4 at 0.8123 0.8542 0.5000; neighbours 7 S at 2.70–2.88 Å
In ×2 at 0.5000 0.5000 0.5000; neighbours 6 S at 2.58 Å
In ×2 at 0.0000 0.5000 0.0000; neighbours 6 S at 2.43–2.69 Å
S ×4 at 0.9048 0.5863 0.5000; neighbours 2 In at 2.69 Å, 3 Dy at 2.82–2.88 Å
S ×4 at 0.8074 0.9797 0.0000; neighbours 1 In at 2.60 Å, 4 Dy at 2.80–2.93 Å
S ×4 at 0.6131 0.8834 0.5000; neighbours 1 In at 2.43 Å, 3 Dy at 2.70–2.77 Å
S ×4 at 0.6827 0.7132 0.5000; neighbours 5 Dy at 2.74–2.89 Å
S ×4 at 0.8888 0.7529 0.0000; neighbours 5 Dy at 2.73–3.00 Å
S ×4 at 0.5210 0.6049 0.0000; neighbours 2 In at 2.58 Å, 3 Dy at 2.82–3.09 Å
Volume 208.7 Å³ per formula unit, formation energy -19.94 eV per formula unit

TbDyIn2
Space group Fm-3m (No. 225), 16 atoms in the conventional cell
Cell: a = 7.444 Å
Tb ×4 at 0.5000 0.0000 0.5000; neighbours 8 In at 3.22 Å, 6 Dy at 3.72 Å
Dy ×4 at 0.5000 0.0000 0.0000; neighbours 8 In at 3.22 Å, 6 Tb at 3.72 Å
In ×8 at 0.2500 0.7500 0.7500; neighbours 4 Tb at 3.22 Å, 4 Dy at 3.22 Å
Volume 103.1 Å³ per formula unit, formation energy -2.38 eV per formula unit
Same arrangement of atoms: HoLuHg2, HoLuIn2, GdLuCd2, Be2CrPt

DyTmIn2
Space group Fm-3m (No. 225), 16 atoms in the conventional cell
Cell: a = 7.394 Å
Dy ×4 at 0.5000 0.0000 0.5000; neighbours 8 In at 3.20 Å, 6 Tm at 3.70 Å
Tm ×4 at 0.0000 0.5000 0.0000; neighbours 8 In at 3.20 Å, 6 Dy at 3.70 Å
In ×8 at 0.7500 0.7500 0.7500; neighbours 4 Tm at 3.20 Å, 4 Dy at 3.20 Å
Volume 101.0 Å³ per formula unit, formation energy -2.30 eV per formula unit
Same arrangement of atoms: CaSmHg2, YbEuPd2, Li2EuSn, SmErTl2

DyYIn2
Space group Fm-3m (No. 225), 16 atoms in the conventional cell
Cell: a = 7.436 Å
Dy ×4 at 0.0000 0.0000 0.5000; neighbours 8 In at 3.22 Å, 6 Y at 3.72 Å
Y ×4 at 0.0000 0.0000 0.0000; neighbours 8 In at 3.22 Å, 6 Dy at 3.72 Å
In ×8 at 0.7500 0.7500 0.2500; neighbours 4 Y at 3.22 Å, 4 Dy at 3.22 Å
Volume 102.8 Å³ per formula unit, formation energy -2.34 eV per formula unit
Same arrangement of atoms: SmErHg2, LiAuAl2

DyZnIn
Space group P6_3/mmc (No. 194), 6 atoms in the conventional cell
Cell: a = 4.618 Å, c = 7.128 Å
Dy ×2 at 0.0000 0.0000 0.5000; neighbours 6 In at 3.21 Å, 6 Zn at 3.21 Å, 8 Dy at 3.56–4.62 Å
Zn ×2 at 0.3333 0.6667 0.7500; neighbours 3 In at 2.67 Å, 6 Dy at 3.21 Å
In ×2 at 0.3333 0.6667 0.2500; neighbours 3 Zn at 2.67 Å, 6 Dy at 3.21 Å
Volume 65.8 Å³ per formula unit, formation energy -1.67 eV per formula unit
Same arrangement of atoms: TbFeGa

* * *

Relaxed crystal structures (±1.2 kcal/mol per atom)

DyIr3
Space group Pm-3m (No. 221), 4 atoms in the conventional cell
Cell: a = 4.009 Å
Dy ×1 at 0.0000 0.0000 0.0000; neighbours 12 Ir at 2.83 Å, 6 Dy at 4.01 Å
Ir ×3 at 0.0000 0.5000 0.5000; neighbours 8 Ir at 2.83 Å, 4 Dy at 2.83 Å
Volume 64.4 Å³ per formula unit, formation energy -37 kcal/mol
Same arrangement of atoms: TmPd3, NpRh3, EuNi3, FeNi3

Dy5Ir2
Space group C2/c (No. 15), 28 atoms in the conventional cell
Cell: a = 15.625 Å, b = 6.371 Å, c = 7.188 Å, β = 97.09 °
Dy ×8 at 0.5915 0.3824 0.9209; neighbours 4 Ir at 2.75–3.95 Å, 12 Dy at 3.42–4.12 Å
Dy ×8 at 0.7200 0.9268 0.8161; neighbours 3 Ir at 2.83–3.00 Å, 11 Dy at 3.41–4.12 Å
Dy ×4 at 0.5000 0.9229 0.7500; neighbours 4 Ir at 2.87–2.90 Å, 10 Dy at 3.41–3.87 Å
Ir ×8 at 0.6104 0.2114 0.5771; neighbours 9 Dy at 2.75–3.95 Å
Volume 177.5 Å³ per formula unit, formation energy -101 kcal/mol

DyLuIr2
Space group Fm-3m (No. 225), 16 atoms in the conventional cell
Cell: a = 6.716 Å
Dy ×4 at 0.0000 0.0000 0.0000; neighbours 8 Ir at 2.91 Å, 6 Lu at 3.36 Å, 12 Dy at 4.75 Å
Lu ×4 at 0.5000 0.5000 0.5000; neighbours 8 Ir at 2.91 Å, 6 Dy at 3.36 Å
Ir ×8 at 0.7500 0.7500 0.7500; neighbours 4 Lu at 2.91 Å, 4 Dy at 2.91 Å, 6 Ir at 3.36 Å
Volume 75.7 Å³ per formula unit, formation energy -78 kcal/mol
Same arrangement of atoms: PmPd2Pb

MgDy4Ir
Space group F-43m (No. 216), 96 atoms in the conventional cell
Cell: a = 13.628 Å
Dy ×16 at 0.3462 0.3462 0.8462; neighbours 3 Ir at 2.82 Å, 9 Dy at 3.47–3.71 Å, 3 Mg at 3.49 Å
Dy ×24 at 0.6884 0.0000 0.0000; neighbours 2 Ir at 2.79 Å, 2 Mg at 3.51 Å, 10 Dy at 3.61–3.66 Å
Dy ×24 at 0.5616 0.2500 0.7500; neighbours 2 Mg at 3.29 Å, 2 Ir at 3.47 Å, 10 Dy at 3.47–3.63 Å
Mg ×16 at 0.0796 0.0796 0.0796; neighbours 3 Mg at 3.07 Å, 9 Dy at 3.29–3.51 Å
Ir ×16 at 0.6405 0.1405 0.1405; neighbours 9 Dy at 2.79–3.47 Å
Volume 158.2 Å³ per formula unit, formation energy -56 kcal/mol
Same arrangement of atoms: Sm4PtCd, MgGd4Rh, MgCe4Ru, Tm4PtCd